Crystal structures (calculated, machine-learned potential, ±0.03 eV/atom)

Cu3OF5
Space group P-1 (No. 2), 18 atoms in the conventional cell
Cell: a = 5.384 Å, b = 5.528 Å, c = 7.608 Å, α = 75.29 °, β = 72.81 °, γ = 71.56 °
Cu ×2; neighbours 5 F at 1.88–2.30 Å, 1 O at 1.92 Å
Cu ×2; neighbours 5 F at 1.91–2.28 Å, 1 O at 1.93 Å
Cu ×1; neighbours 2 O at 1.94 Å, 4 F at 1.95–2.14 Å
Cu ×1; neighbours 6 F at 1.91–2.19 Å
O ×2; neighbours 3 Cu at 1.92–1.94 Å
F ×2; neighbours 3 Cu at 1.91–2.30 Å
F ×2; neighbours 3 Cu at 1.88–2.19 Å
F ×2; neighbours 3 Cu at 1.91–2.24 Å
F ×2; neighbours 3 Cu at 1.91–2.28 Å
F ×2; neighbours 3 Cu at 1.91–2.29 Å
Volume 101.0 Å³ per formula unit, formation energy -1.490 eV/atom

CuPO4F
Space group P-1 (No. 2), 14 atoms in the conventional cell
Cell: a = 5.009 Å, b = 5.078 Å, c = 7.016 Å, α = 109.28 °, β = 106.35 °, γ = 97.21 °
Cu ×1; neighbours 4 O at 1.89 Å, 2 F at 1.89 Å
Cu ×1; neighbours 2 F at 1.90 Å, 4 O at 1.90 Å
P ×2; neighbours 4 O at 1.52–1.55 Å
O ×2; neighbours 1 P at 1.54 Å, 1 Cu at 1.89 Å
O ×2; neighbours 1 P at 1.54 Å, 1 Cu at 1.90 Å
O ×2; neighbours 1 P at 1.52 Å, 1 Cu at 1.90 Å
O ×2; neighbours 1 P at 1.55 Å, 1 Cu at 1.91 Å
F ×2; neighbours 2 Cu at 1.89 Å
Volume 78.4 Å³ per formula unit, formation energy -1.341 eV/atom